Relaxed crystal structures (calculated, from a machine-learned potential, ±1.2 kcal/mol per atom)

### NiH6C2O6
Space group P2_1/c (No. 14), 90 atoms in the conventional cell
Cell: a = 9.681 Å, b = 5.350 Å, c = 14.770 Å, β = 105.37 °
Ni ×4 at 0.5435 0.8820 0.6774; neighbours 6 O at 2.00–2.08 Å
Ni ×2 at 0.0000 0.0000 0.0000; neighbours 6 O at 1.99–2.16 Å
H ×4 at 0.6770 0.7603 0.5528; neighbours 1 O at 0.97 Å
H ×4 at 0.5153 0.7667 0.4944; neighbours 1 O at 0.97 Å
H ×4 at 0.5591 0.3553 0.6591; neighbours 1 O at 1.00 Å
H ×4 at 0.7098 0.2471 0.6598; neighbours 1 O at 0.97 Å
H ×4 at 0.6766 0.8980 0.9251; neighbours 1 C at 1.10 Å
H ×4 at 0.8818 0.5722 0.0321; neighbours 1 O at 0.98 Å
H ×4 at 0.9476 0.7063 0.1268; neighbours 1 O at 0.97 Å
H ×4 at 0.0410 0.8452 0.7971; neighbours 1 O at 0.98 Å
H ×4 at 0.1400 0.0103 0.7548; neighbours 1 O at 0.97 Å
C ×4 at 0.6815 0.0209 0.8667; neighbours 1 H at 1.10 Å, 1 O at 1.39 Å, 2 C at 1.53 Å
C ×4 at 0.7903 0.8871 0.8246; neighbours 2 O at 1.25 Å, 1 C at 1.53 Å
C ×4 at 0.7363 0.2694 0.9145; neighbours 2 O at 1.25 Å, 1 C at 1.53 Å
O ×4 at 0.5794 0.7309 0.5557; neighbours 2 H at 0.97 Å, 1 Ni at 2.08 Å
O ×4 at 0.6077 0.2196 0.6330; neighbours 2 H at 0.97–1.00 Å, 1 Ni at 2.07 Å
O ×4 at 0.5475 0.0446 0.8028; neighbours 1 C at 1.39 Å, 2 Ni at 2.04–2.06 Å
O ×4 at 0.7468 0.7968 0.7437; neighbours 1 C at 1.25 Å, 1 Ni at 2.00 Å
O ×4 at 0.9176 0.8581 0.8729; neighbours 1 C at 1.26 Å, 1 Ni at 1.99 Å
O ×4 at 0.6591 0.4590 0.8925; neighbours 1 C at 1.25 Å, 1 Ni at 2.00 Å
O ×4 at 0.8523 0.2726 0.9784; neighbours 1 C at 1.26 Å, 1 Ni at 2.01 Å
O ×4 at 0.8858 0.7350 0.0639; neighbours 2 H at 0.97 Å, 1 Ni at 2.16 Å
O ×4 at 0.1040 0.8406 0.7554; neighbours 2 H at 0.97 Å
Volume 123.0 Å³ per formula unit, formation energy -386 kcal/mol

### MgPb
Space group C2/m (No. 12), 8 atoms in the conventional cell
Cell: a = 11.559 Å, b = 3.482 Å, c = 5.199 Å, β = 107.17 °
Mg ×4 at 0.3744 0.5000 0.7078; neighbours 7 Pb at 3.08–3.25 Å, 4 Mg at 3.48–3.51 Å
Pb ×4 at 0.6200 0.0000 0.7838; neighbours 7 Mg at 3.08–3.25 Å, 5 Pb at 3.40–3.62 Å
Volume 50.0 Å³ per formula unit, formation energy -4 kcal/mol

### GdCu5
Space group P6/mmm (No. 191), 6 atoms in the conventional cell
Cell: a = 5.038 Å, c = 4.070 Å
Gd ×1 at 0.0000 0.0000 0.0000; neighbours 18 Cu at 2.91–3.24 Å, 2 Gd at 4.07 Å
Cu ×3 at 0.5000 0.5000 0.5000; neighbours 8 Cu at 2.50–2.52 Å, 4 Gd at 3.24 Å
Cu ×2 at 0.6667 0.3333 0.0000; neighbours 9 Cu at 2.50–2.91 Å, 3 Gd at 2.91 Å
Volume 89.5 Å³ per formula unit, formation energy -22 kcal/mol
Same arrangement of atoms: TbCo5, BaAg5, YbNi5, SrAg5

### KMn2HP2O9
Space group P2_1/m (No. 11), 30 atoms in the conventional cell
Cell: a = 6.366 Å, b = 6.713 Å, c = 8.705 Å, β = 109.08 °
K ×2 at 0.5739 0.2500 0.7008; neighbours 11 O at 2.66–3.40 Å
Mn ×2 at 0.0271 0.2500 0.2088; neighbours 6 O at 1.85–2.17 Å
Mn ×2 at 0.0000 0.5000 0.5000; neighbours 6 O at 1.87–2.20 Å
P ×2 at 0.5938 0.2500 0.3174; neighbours 4 O at 1.49–1.59 Å
P ×2 at 0.9051 0.7500 0.1441; neighbours 4 O at 1.50–1.55 Å
H ×2 at 0.4625 0.7500 0.9443; neighbours 1 O at 1.05 Å
O ×4 at 0.6847 0.4368 0.4171; neighbours 1 P at 1.53 Å, 1 Mn at 1.94 Å, 2 K at 2.66–3.05 Å
O ×2 at 0.6554 0.7500 0.0844; neighbours 1 P at 1.50 Å, 1 K at 2.72 Å
O ×2 at 0.6752 0.2500 0.1635; neighbours 1 H at 1.05 Å, 1 P at 1.59 Å, 1 Mn at 2.14 Å
O ×2 at 0.6542 0.7500 0.7448; neighbours 1 P at 1.49 Å, 1 Mn at 1.93 Å, 2 K at 3.40 Å
O ×2 at 0.0678 0.2500 0.4330; neighbours 3 Mn at 1.87 Å, 1 K at 3.30 Å
O ×4 at 0.0003 0.9348 0.2518; neighbours 1 P at 1.55 Å, 2 Mn at 2.17–2.20 Å, 1 K at 2.89 Å
O ×2 at 0.9781 0.2500 0.9870; neighbours 1 P at 1.55 Å, 1 Mn at 1.85 Å, 1 K at 2.94 Å
Volume 175.8 Å³ per formula unit, formation energy -789 kcal/mol

### BeTe
Space group P6_3mc (No. 186), 4 atoms in the conventional cell
Cell: a = 3.945 Å, c = 6.514 Å
Be ×2 at 0.6667 0.3333 0.5007; neighbours 4 Te at 2.42 Å
Te ×2 at 0.6667 0.3333 0.8743; neighbours 4 Be at 2.42 Å
Volume 43.9 Å³ per formula unit, formation energy -25 kcal/mol
Same arrangement of atoms: TlC, AlAs, MnSe, GaN

### BaSi4O9
Space group P-6c2 (No. 188), 28 atoms in the conventional cell
Cell: a = 6.478 Å, c = 9.336 Å
Ba ×2 at 0.0000 0.0000 0.0000; neighbours 12 O at 2.75–3.26 Å
Si ×6 at 0.4216 0.4542 0.2500; neighbours 4 O at 1.60–1.65 Å
Si ×2 at 0.6667 0.3333 0.0000; neighbours 6 O at 1.77 Å
O ×12 at 0.8895 0.5612 0.1069; neighbours 2 Si at 1.60–1.77 Å, 1 Ba at 2.75 Å
O ×6 at 0.2567 0.4017 0.7500; neighbours 2 Si at 1.64 Å, 2 Ba at 3.26 Å
Volume 169.7 Å³ per formula unit, formation energy -1052 kcal/mol